Crystal structures (computed, machine-learned potential, ±0.05 eV/atom)

### CdMnO3
Space group Pm-3m (No. 221), 5 atoms in the conventional cell
Cell: a = 3.713 Å
Mn ×1 at 0.0000 0.0000 0.0000; neighbours 6 O at 1.86 Å
Cd ×1 at 0.5000 0.5000 0.5000
O ×3 at 0.0000 0.0000 0.5000; neighbours 2 Mn at 1.86 Å
Volume 51.2 Å³ per formula unit, formation energy -1.450 eV/atom
Same arrangement of atoms: SbTeO3, CoNF3

### CuHoO3
Space group Pm-3m (No. 221), 5 atoms in the conventional cell
Cell: a = 3.731 Å
Ho ×1 at 0.0000 0.0000 0.0000; neighbours 12 O at 2.64 Å
Cu ×1 at 0.5000 0.5000 0.5000; neighbours 6 O at 1.87 Å
O ×3 at 0.5000 0.5000 0.0000; neighbours 2 Cu at 1.87 Å, 4 Ho at 2.64 Å
Volume 51.9 Å³ per formula unit, formation energy -2.036 eV/atom
Same arrangement of atoms: NaWO3, BaMoO3, CoSmO3, SrPdH3

### Bi4Te3N2
Space group Pnma (No. 62), 36 atoms in the conventional cell
Cell: a = 7.359 Å, b = 11.087 Å, c = 11.662 Å
Bi ×4 at 0.5859 0.2500 0.8225; neighbours 2 N at 2.34 Å, 4 Te at 3.14–3.34 Å
Bi ×4 at 0.7391 0.2500 0.4741; neighbours 2 N at 2.25 Å, 2 Te at 2.86–3.54 Å
Bi ×8 at 0.6672 0.4438 0.0931; neighbours 2 N at 2.24–2.36 Å, 5 Te at 3.19–3.55 Å
Te ×4 at 0.9401 0.2500 0.2641; neighbours 6 Bi at 2.86–3.55 Å
Te ×8 at 0.6087 0.5559 0.3593; neighbours 5 Bi at 3.14–3.52 Å
N ×8 at 0.5496 0.6224 0.0423; neighbours 4 Bi at 2.24–2.36 Å
Volume 237.9 Å³ per formula unit, formation energy 0.298 eV/atom

### Na7W8O24
Space group C2/m (No. 12), 78 atoms in the conventional cell
Cell: a = 15.422 Å, b = 7.711 Å, c = 8.621 Å, β = 116.56 °
Na ×2 at 0.0000 0.5000 0.0000; neighbours 12 O at 2.72 Å
Na ×4 at 0.2517 0.5000 0.0002; neighbours 12 O at 2.71–2.75 Å
Na ×4 at 0.1249 0.5000 0.5007; neighbours 12 O at 2.70–2.73 Å
Na ×4 at 0.3754 0.5000 0.5027; neighbours 12 O at 2.71–2.74 Å
W ×8 at 0.0622 0.7511 0.7512; neighbours 6 O at 1.92–1.94 Å
W ×8 at 0.1867 0.7510 0.2488; neighbours 6 O at 1.92–1.94 Å
O ×4 at 0.5000 0.2503 0.5000; neighbours 2 W at 1.94 Å, 4 Na at 2.72 Å
O ×8 at 0.1263 0.7477 1.0000; neighbours 2 W at 1.92 Å, 3 Na at 2.71–2.73 Å
O ×8 at 0.1875 0.7499 0.7500; neighbours 2 W at 1.94 Å, 4 Na at 2.72–2.74 Å
O ×8 at 0.0630 0.7475 0.2521; neighbours 2 W at 1.92 Å, 3 Na at 2.70–2.72 Å
O ×4 at 0.2500 0.7500 0.5000; neighbours 2 W at 1.94 Å, 4 Na at 2.72 Å
O ×4 at 0.0625 0.5000 0.7500; neighbours 2 W at 1.94 Å, 4 Na at 2.72–2.75 Å
O ×4 at 0.3109 0.5000 0.7478; neighbours 2 W at 1.92 Å, 3 Na at 2.70 Å
O ×4 at 0.1874 0.5000 0.2499; neighbours 2 W at 1.94 Å, 4 Na at 2.73–2.74 Å
O ×4 at 0.4370 0.5000 0.2521; neighbours 2 W at 1.92 Å, 3 Na at 2.71 Å
Volume 458.5 Å³ per formula unit, formation energy -2.246 eV/atom

### LiCoAsO4
Space group Imma (No. 74), 28 atoms in the conventional cell
Cell: a = 5.722 Å, b = 5.901 Å, c = 8.068 Å
Li ×4 at 0.7500 0.2500 0.2500; neighbours 6 O at 2.05–2.11 Å
Co ×4 at 0.0000 0.5000 0.0000; neighbours 6 O at 2.06–2.09 Å
As ×4 at 0.5000 0.2500 0.8714; neighbours 4 O at 1.69–1.71 Å
O ×8 at 0.2591 0.2500 0.9963; neighbours 1 As at 1.71 Å, 1 Li at 2.05 Å, 2 Co at 2.09 Å
O ×8 at 0.0000 0.9875 0.2551; neighbours 1 As at 1.69 Å, 1 Co at 2.06 Å, 2 Li at 2.11 Å
Volume 68.1 Å³ per formula unit, formation energy -1.741 eV/atom

### Na2AgCoF6
Space group Fm-3m (No. 225), 40 atoms in the conventional cell
Cell: a = 8.235 Å
Na ×8 at 0.2500 0.7500 0.2500; neighbours 12 F at 2.92 Å
Co ×4 at 0.5000 0.0000 0.0000; neighbours 6 F at 1.83 Å
Ag ×4 at 0.0000 0.0000 0.0000; neighbours 6 F at 2.29 Å
F ×24 at 0.0000 0.0000 0.7218; neighbours 1 Co at 1.83 Å, 1 Ag at 2.29 Å, 4 Na at 2.92 Å
Volume 139.6 Å³ per formula unit, formation energy -2.149 eV/atom
Same arrangement of atoms: Ba2YMoO6, Ba2SmReO6, K2TlScBr6, Cs2KAlF6

### GdCBr
Space group C2/m (No. 12), 12 atoms in the conventional cell
Cell: a = 7.014 Å, b = 3.808 Å, c = 9.860 Å, β = 94.70 °
Gd ×4 at 0.1413 0.0000 0.1503; neighbours 5 C at 2.36–2.67 Å, 3 Br at 2.90–3.03 Å
C ×4 at 0.4260 0.0000 0.0379; neighbours 1 C at 1.33 Å, 5 Gd at 2.36–2.67 Å
Br ×4 at 0.1758 0.0000 0.6593; neighbours 3 Gd at 2.90–3.03 Å
Volume 65.6 Å³ per formula unit, formation energy -1.253 eV/atom

### CsH5P2O8
Space group P-1 (No. 2), 32 atoms in the conventional cell
Cell: a = 6.790 Å, b = 7.805 Å, c = 8.026 Å, α = 74.34 °, β = 69.73 °, γ = 88.57 °
Cs ×2 at 0.1315 0.3186 0.6610; neighbours 13 O at 3.09–4.00 Å
P ×2 at 0.3840 0.8484 0.7861; neighbours 4 O at 1.48–1.58 Å
P ×2 at 0.7871 0.7508 0.8280; neighbours 4 O at 1.49–1.62 Å
H ×2 at 0.2677 0.5738 0.9638; neighbours 1 O at 1.02 Å
H ×2 at 0.1825 0.7934 0.6438; neighbours 1 O at 1.02 Å
H ×2 at 0.7468 0.9582 0.9677; neighbours 1 O at 1.00 Å
H ×2 at 0.4487 0.6289 0.2155; neighbours 1 O at 0.97 Å
H ×2 at 0.3914 0.7653 0.3230; neighbours 1 O at 0.97 Å
O ×2 at 0.2389 0.7040 0.9558; neighbours 1 H at 1.02 Å, 1 P at 1.55 Å, 1 Cs at 3.19 Å
O ×2 at 0.3811 0.0210 0.8300; neighbours 1 P at 1.48 Å, 1 Cs at 3.13 Å
O ×2 at 0.3265 0.8546 0.6149; neighbours 1 H at 1.02 Å, 1 P at 1.54 Å, 2 Cs at 3.89–4.00 Å
O ×2 at 0.6127 0.7802 0.7290; neighbours 2 P at 1.58–1.62 Å, 1 Cs at 3.30 Å
O ×2 at 0.6919 0.6199 0.0145; neighbours 1 P at 1.50 Å, 1 Cs at 3.36 Å
O ×2 at 0.9732 0.7017 0.6891; neighbours 1 P at 1.49 Å, 2 Cs at 3.17–3.19 Å
O ×2 at 0.8356 0.9380 0.8471; neighbours 1 H at 1.00 Å, 1 P at 1.56 Å, 2 Cs at 3.30–4.00 Å
O ×2 at 0.3518 0.6445 0.3309; neighbours 2 H at 0.97 Å, 3 Cs at 3.09–3.55 Å
Volume 191.6 Å³ per formula unit, formation energy -1.884 eV/atom

Crystal structures (±1.5 kcal/mol per atom)

### LiCuF4
Space group P2_1/c (No. 14), 12 atoms in the conventional cell
Cell: a = 5.646 Å, b = 4.699 Å, c = 5.812 Å, β = 120.99 °
Li ×2 at 0.0000 0.0000 0.5000; neighbours 6 F at 1.92–2.18 Å
Cu ×2 at 0.5000 0.5000 0.5000; neighbours 6 F at 1.75–2.32 Å
F ×4 at 0.6643 0.2886 0.7898; neighbours 2 Cu at 1.75–2.32 Å, 1 Li at 1.92 Å
F ×4 at 0.8075 0.6978 0.6379; neighbours 1 Cu at 1.76 Å, 2 Li at 2.03–2.18 Å
Volume 66.1 Å³ per formula unit, formation energy -280 kcal/mol

### Li3Mn5O2F9
Space group P1 (No. 1), 38 atoms in the conventional cell
Cell: a = 6.559 Å, b = 6.658 Å, c = 10.615 Å, α = 80.66 °, β = 86.58 °, γ = 78.16 °
Li ×1 at 0.7963 0.8090 0.9948; neighbours 2 F at 1.86–1.88 Å, 2 O at 1.89–1.95 Å
Li ×1 at 0.7626 0.8434 0.5438; neighbours 4 F at 1.78–2.03 Å
Li ×1 at 0.5637 0.5605 0.7329; neighbours 3 F at 1.85–2.01 Å, 1 O at 1.90 Å
Li ×1 at 0.4226 0.4168 0.2573; neighbours 4 F at 1.75–1.86 Å
Li ×1 at 0.2139 0.1416 0.4571; neighbours 3 F at 1.82–1.88 Å, 1 O at 1.97 Å
Li ×1 at 0.2536 0.2061 0.0354; neighbours 5 F at 1.84–2.31 Å
Mn ×1 at 0.9752 0.9937 0.7673; neighbours 1 O at 1.99 Å, 5 F at 2.06–2.42 Å
Mn ×1 at 0.5469 0.9007 0.2645; neighbours 2 O at 2.06–2.10 Å, 4 F at 2.13–2.29 Å
Mn ×1 at 0.9086 0.5293 0.2003; neighbours 1 O at 2.01 Å, 5 F at 2.06–2.36 Å
Mn ×1 at 0.3159 0.7134 0.9824; neighbours 1 O at 2.03 Å, 5 F at 2.11–2.30 Å
Mn ×1 at 0.2928 0.6440 0.5199; neighbours 2 O at 2.01–2.03 Å, 3 F at 2.17–2.31 Å
Mn ×1 at 0.6975 0.3223 0.4703; neighbours 6 F at 2.07–2.22 Å
Mn ×1 at 0.7043 0.2868 0.0006; neighbours 6 F at 2.08–2.18 Å
Mn ×1 at 0.0931 0.5061 0.7925; neighbours 2 O at 2.01 Å, 4 F at 2.10–2.50 Å
Mn ×1 at 0.4286 0.1335 0.7458; neighbours 1 O at 2.01 Å, 5 F at 2.12–2.28 Å
Mn ×1 at 0.0427 0.9476 0.2517; neighbours 2 O at 1.97–2.02 Å, 3 F at 2.26–2.43 Å
O ×1 at 0.8323 0.8417 0.1711; neighbours 1 Li at 1.95 Å, 3 Mn at 1.97–2.06 Å
O ×1 at 0.2745 0.8887 0.3770; neighbours 1 Li at 1.97 Å, 3 Mn at 2.02–2.10 Å
O ×1 at 0.3507 0.4394 0.6812; neighbours 1 Li at 1.90 Å, 3 Mn at 2.01 Å
O ×1 at 0.0422 0.7389 0.8965; neighbours 1 Li at 1.89 Å, 3 Mn at 1.99–2.03 Å
F ×1 at 0.7431 0.0242 0.3940; neighbours 1 Li at 1.83 Å, 3 Mn at 2.22–2.43 Å
F ×1 at 0.6452 0.6133 0.5465; neighbours 2 Li at 1.85–2.01 Å, 2 Mn at 2.17–2.31 Å
F ×1 at 0.8040 0.4138 0.8126; neighbours 1 Li at 1.85 Å, 2 Mn at 2.10–2.16 Å
F ×1 at 0.4713 0.8073 0.8017; neighbours 1 Li at 1.88 Å, 2 Mn at 2.12–2.18 Å
F ×1 at 0.9838 0.3256 0.3786; neighbours 1 Li at 1.88 Å, 2 Mn at 2.07–2.16 Å
F ×1 at 0.3202 0.9300 0.1062; neighbours 1 Li at 1.84 Å, 3 Mn at 2.11–2.31 Å
F ×1 at 0.9765 0.2511 0.1167; neighbours 1 Li at 1.95 Å, 3 Mn at 2.14–2.26 Å
F ×1 at 0.6548 0.5892 0.0427; neighbours 1 Li at 1.88 Å, 3 Mn at 2.09–2.36 Å
F ×1 at 0.6211 0.5470 0.3014; neighbours 1 Li at 1.83 Å, 3 Mn at 2.10–2.28 Å
F ×1 at 0.3914 0.4004 0.9410; neighbours 1 Li at 1.86 Å, 3 Mn at 2.13–2.50 Å
F ×1 at 0.6837 0.0576 0.8934; neighbours 1 Li at 1.86 Å, 3 Mn at 2.08–2.28 Å
F ×1 at 0.0028 0.7428 0.6225; neighbours 1 Li at 1.78 Å, 3 Mn at 2.17–2.42 Å
F ×1 at 0.5216 0.2097 0.1665; neighbours 2 Li at 1.80–2.31 Å, 2 Mn at 2.12 Å
F ×1 at 0.7201 0.0949 0.6344; neighbours 1 Li at 2.03 Å, 3 Mn at 2.11–2.18 Å
F ×1 at 0.2144 0.5536 0.1620; neighbours 1 Li at 1.75 Å, 2 Mn at 2.06–2.17 Å
F ×1 at 0.3809 0.3431 0.4318; neighbours 2 Li at 1.86–1.88 Å, 2 Mn at 2.11–2.30 Å
F ×1 at 0.1576 0.1539 0.8752; neighbours 1 Li at 1.95 Å, 3 Mn at 2.18–2.33 Å
F ×1 at 0.1896 0.0789 0.6303; neighbours 1 Li at 1.82 Å, 2 Mn at 2.06–2.17 Å
Volume 223.7 Å³ per formula unit, formation energy -1203 kcal/mol

### Tb5C2Br9
Space group P2_1/c (No. 14), 64 atoms in the conventional cell
Cell: a = 9.691 Å, b = 16.329 Å, c = 13.208 Å, β = 120.66 °
Tb ×4 at 0.2771 0.8150 0.4470; neighbours 1 C at 2.21 Å, 5 Br at 2.75–2.97 Å
Tb ×4 at 0.5013 0.0564 0.2374; neighbours 1 C at 2.21 Å, 5 Br at 2.76–2.96 Å
Tb ×4 at 0.4908 0.8363 0.2767; neighbours 2 C at 2.47–2.51 Å, 5 Br at 2.72–3.09 Å
Tb ×4 at 0.1323 0.9433 0.1859; neighbours 2 C at 2.49–2.52 Å, 5 Br at 2.73–2.99 Å
Tb ×4 at 0.3365 0.0481 0.4597; neighbours 4 C at 2.57–2.62 Å, 4 Br at 2.87–3.24 Å
C ×4 at 0.4251 0.9703 0.3287; neighbours 1 C at 1.43 Å, 5 Tb at 2.21–2.62 Å
C ×4 at 0.3714 0.9108 0.3806; neighbours 1 C at 1.43 Å, 5 Tb at 2.21–2.61 Å
Br ×4 at 0.0207 0.0691 0.2599; neighbours 2 Tb at 2.73–2.87 Å
Br ×4 at 0.8137 0.0627 0.4441; neighbours 3 Tb at 2.85–2.98 Å
Br ×4 at 0.4127 0.1964 0.3322; neighbours 4 Tb at 2.94–3.24 Å
Br ×4 at 0.1901 0.8164 0.0599; neighbours 3 Tb at 2.88–2.97 Å
Br ×4 at 0.3936 0.6916 0.3563; neighbours 3 Tb at 2.85–2.96 Å
Br ×4 at 0.9805 0.8194 0.2454; neighbours 2 Tb at 2.75–2.84 Å
Br ×4 at 0.5946 0.9300 0.1470; neighbours 2 Tb at 2.76–2.84 Å
Br ×4 at 0.1843 0.0588 0.0394; neighbours 3 Tb at 2.84–2.99 Å
Br ×4 at 0.7908 0.8203 0.4680; neighbours 2 Tb at 2.72–2.87 Å
Volume 449.5 Å³ per formula unit, formation energy -660 kcal/mol

### Pu2Co
Space group P-62m (No. 189), 9 atoms in the conventional cell
Cell: a = 7.231 Å, c = 4.178 Å
Pu ×3 at 0.5883 0.0000 0.5000; neighbours 5 Co at 2.98–3.02 Å, 12 Pu at 3.16–4.18 Å
Pu ×3 at 0.0000 0.2611 0.0000; neighbours 4 Co at 2.71–2.82 Å, 10 Pu at 3.16–4.18 Å
Co ×2 at 0.6667 0.3333 0.0000; neighbours 9 Pu at 2.71–3.02 Å
Co ×1 at 0.0000 0.0000 0.5000; neighbours 9 Pu at 2.82–2.98 Å
Volume 63.1 Å³ per formula unit, formation energy -4 kcal/mol